## Crystal structure (computed, ±0.03 eV/atom)

LiFe2B2O6
Space group P1 (No. 1), 44 atoms in the conventional cell
Cell: a = 5.184 Å, b = 8.908 Å, c = 11.103 Å, α = 66.94 °, β = 77.34 °, γ = 89.99 °
Li ×1 at 0.1438 0.8134 0.3835
Li ×1 at 0.3377 0.6898 0.6396
Li ×1 at 0.6085 0.9557 0.0902
Li ×1 at 0.0855 0.4123 0.1466
Fe ×1 at 0.4027 0.3968 0.8661
Fe ×1 at 0.1017 0.0983 0.1150
Fe ×1 at 0.8454 0.5272 0.6188
Fe ×1 at 0.6568 0.9875 0.3684
Fe ×1 at 0.3545 0.0313 0.6259
Fe ×1 at 0.1574 0.4825 0.3665
Fe ×1 at 0.9002 0.8978 0.8715
Fe ×1 at 0.6068 0.5945 0.1193
B ×1 at 0.6408 0.6531 0.3684
B ×1 at 0.8899 0.2282 0.8719
B ×1 at 0.1573 0.1464 0.3689
B ×1 at 0.4044 0.7369 0.8641
B ×1 at 0.8624 0.8587 0.6220
B ×1 at 0.6087 0.2716 0.1140
B ×1 at 0.3467 0.3618 0.6176
B ×1 at 0.1062 0.7673 0.1229
O ×1 at 0.1264 0.2302 0.9086
O ×1 at 0.4426 0.4748 0.6597
O ×1 at 0.2400 0.8891 0.1358
O ×1 at 0.5053 0.7773 0.3832
O ×1 at 0.8897 0.6288 0.3981
O ×1 at 0.7743 0.3725 0.8239
O ×1 at 0.3094 0.6093 0.8436
O ×1 at 0.0462 0.0367 0.3298
O ×1 at 0.6950 0.1161 0.1543
O ×1 at 0.6136 0.8815 0.5947
O ×1 at 0.0028 0.7399 0.5982
O ×1 at 0.3722 0.2965 0.0696
O ×1 at 0.6268 0.7295 0.9141
O ×1 at 0.3586 0.0993 0.4346
O ×1 at 0.2802 0.8811 0.8315
O ×1 at 0.9671 0.9616 0.6702
O ×1 at 0.7495 0.3967 0.1171
O ×1 at 0.1978 0.6129 0.1572
O ×1 at 0.1307 0.3995 0.5606
O ×1 at 0.4614 0.2220 0.6345
O ×1 at 0.0734 0.2982 0.3365
O ×1 at 0.7656 0.0834 0.8909
O ×1 at 0.5320 0.5464 0.3259
O ×1 at 0.8725 0.7920 0.0783
Volume 114.5 Å³ per formula unit, formation energy -2.186 eV/atom